Relaxed crystal structures (computed, from a machine-learned potential, ±0.05 eV per atom)

DyIr2Si2
Space group P4/nmm (No. 129), 10 atoms in the conventional cell, origin choice 2
Cell: a = 4.092 Å, c = 9.759 Å
Dy ×2 at 0.7500 0.7500 0.2545
Si ×2 at 0.7500 0.2500 0.5000
Si ×2 at 0.7500 0.7500 0.8690
Ir ×2 at 0.7500 0.2500 0.0000
Ir ×2 at 0.7500 0.7500 0.6285
Volume 81.7 Å³ per formula unit, formation energy -5.23 eV per formula unit
Same arrangement of atoms: ThAu2Al2, NdRh2As2, SmAu2Al2, SmPt2Ge2

TiNi2Sn
Space group P4/mmm (No. 123), 4 atoms in the conventional cell
Cell: a = 3.165 Å, c = 5.805 Å
Ti ×1 at 0.5000 0.5000 0.5000
Ni ×2 at 0.0000 0.0000 0.2806
Sn ×1 at 0.5000 0.5000 0.0000
Volume 58.2 Å³ per formula unit, formation energy -1.46 eV per formula unit
Same arrangement of atoms: ZrNi2In

IrP3
Space group Im-3 (No. 204), 32 atoms in the conventional cell
Cell: a = 7.998 Å
P ×24 at 0.6452 0.0000 0.1394
Ir ×8 at 0.7500 0.2500 0.2500
Volume 63.9 Å³ per formula unit, formation energy -2.76 eV per formula unit
Same arrangement of atoms: PdP3, CoP3, RhAs3, NiP3

BaC7N10
Space group Pc (No. 7), 36 atoms in the conventional cell
Cell: a = 5.856 Å, b = 5.686 Å, c = 8.181 Å, β = 106.54 °
Ba ×2 at 0.9552 0.6222 0.6714
C ×2 at 0.5369 0.4729 0.8273
C ×2 at 0.3614 0.5306 0.0203
C ×2 at 0.1141 0.8887 0.0741
C ×2 at 0.6624 0.8665 0.9896
C ×2 at 0.8390 0.1290 0.8094
C ×2 at 0.2980 0.1225 0.8868
C ×2 at 0.4834 0.8768 0.6872
N ×2 at 0.7430 0.3402 0.8359
N ×2 at 0.5705 0.6286 0.9758
N ×2 at 0.3210 0.3732 0.8684
N ×2 at 0.1618 0.6718 0.0116
N ×2 at 0.2854 0.0040 0.7263
N ×2 at 0.4456 0.6166 0.6748
N ×2 at 0.8829 0.8959 0.1246
N ×2 at 0.0805 0.0882 0.9395
N ×2 at 0.7024 0.9128 0.8232
N ×2 at 0.4987 0.0407 0.0231
Volume 130.6 Å³ per formula unit, formation energy 6.61 eV per formula unit

Ca33Pb3In4P28O112
Space group P1 (No. 1), 180 atoms in the conventional cell
Cell: a = 10.375 Å, b = 10.407 Å, c = 25.532 Å, α = 78.37 °, β = 78.35 °, γ = 60.14 °
Ca: neighbours 8 to 9 O at 2.31–3.03 Å
In: neighbours 6 O at 2.12–2.15 Å
P: neighbours 4 O at 1.51–1.59 Å
Pb: neighbours 9 O at 2.49–3.03 Å
O: neighbours 1 P at 1.51–1.59 Å, 1 to 3 Ca at 2.31–3.03 Å, 0 to 2 Pb at 2.49–3.03 Å, 0 to 1 In at 2.12–2.15 Å
Volume 2324.8 Å³ per formula unit, formation energy -553.61 eV per formula unit

Co3Al20B6
Space group Fm-3m (No. 225), 116 atoms in the conventional cell
Cell: a = 11.390 Å
Al ×32 at 0.8775 0.8775 0.3775
Al ×48 at 0.0000 0.1668 0.1668
Co ×8 at 0.2500 0.7500 0.7500
Co ×4 at 0.0000 0.0000 0.0000
B ×24 at 0.7851 0.0000 0.5000
Volume 369.5 Å³ per formula unit, formation energy 2.76 eV per formula unit
Same arrangement of atoms: Ni20Zn3B6, Ni20B6Sn3, Cr20W3C6

CsHg3
Space group P6_3/mmc (No. 194), 8 atoms in the conventional cell
Cell: a = 7.611 Å, c = 5.401 Å
Cs ×2 at 0.3333 0.6667 0.7500
Hg ×6 at 0.1395 0.2789 0.2500
Volume 135.5 Å³ per formula unit, formation energy -0.78 eV per formula unit
Same arrangement of atoms: CsPb3, ThGa3

LiCoC2O6
Space group P1 (No. 1), 40 atoms in the conventional cell
Cell: a = 6.430 Å, b = 7.412 Å, c = 9.540 Å, α = 93.77 °, β = 99.48 °, γ = 93.91 °
Li ×1 at 0.6593 0.6655 0.7708
Li ×1 at 0.2627 0.6530 0.2414
Li ×1 at 0.4779 0.1597 0.8655
Li ×1 at 0.9848 0.1161 0.3656
Co ×1 at 0.4892 0.0251 0.4744
Co ×1 at 0.0881 0.5052 0.6376
Co ×1 at 0.0556 0.0004 0.0055
Co ×1 at 0.6588 0.4942 0.1825
C ×1 at 0.2551 0.7924 0.8232
C ×1 at 0.6957 0.7912 0.3100
C ×1 at 0.7304 0.2878 0.6634
C ×1 at 0.2994 0.2508 0.2081
C ×1 at 0.3947 0.7184 0.5277
C ×1 at 0.9091 0.7024 0.0205
C ×1 at 0.2242 0.2159 0.6313
C ×1 at 0.7789 0.1988 0.1394
O ×1 at 0.2418 0.9591 0.8843
O ×1 at 0.7135 0.9509 0.3769
O ×1 at 0.8271 0.4565 0.6867
O ×1 at 0.3929 0.4140 0.2393
O ×1 at 0.8593 0.8072 0.9192
O ×1 at 0.3181 0.8042 0.4186
O ×1 at 0.0767 0.2705 0.5389
O ×1 at 0.6245 0.2459 0.0545
O ×1 at 0.5562 0.7940 0.6071
O ×1 at 0.0766 0.7573 0.1076
O ×1 at 0.2766 0.3144 0.7469
O ×1 at 0.8510 0.3073 0.2510
O ×1 at 0.4092 0.7077 0.8595
O ×1 at 0.8268 0.6725 0.3417
O ×1 at 0.7219 0.1908 0.7623
O ×1 at 0.2919 0.1369 0.2998
O ×1 at 0.0968 0.7371 0.7233
O ×1 at 0.5453 0.7428 0.2055
O ×1 at 0.6451 0.2469 0.5314
O ×1 at 0.2102 0.2166 0.0769
O ×1 at 0.3091 0.5610 0.5427
O ×1 at 0.7954 0.5576 0.0254
O ×1 at 0.3056 0.0676 0.6049
O ×1 at 0.8610 0.0471 0.1248
Volume 111.5 Å³ per formula unit, formation energy -14.76 eV per formula unit


Relaxed crystal structures (±1.2 kcal/mol per atom)

DyPd3
Space group Pm-3m (No. 221), 4 atoms in the conventional cell
Cell: a = 4.055 Å
Dy ×1; neighbours 12 Pd at 2.87 Å, 6 Dy at 4.05 Å
Pd ×3; neighbours 4 Dy at 2.87 Å, 8 Pd at 2.87 Å
Volume 66.7 Å³ per formula unit, formation energy -86 kcal/mol
Same arrangement of atoms: ErPd3, FeCo3, YPd3, TiOs3

ThWTeO7
Space group P2_1/c (No. 14), 40 atoms in the conventional cell
Cell: a = 4.112 Å, b = 8.484 Å, c = 15.286 Å, β = 92.59 °
Th ×4; neighbours 9 O at 2.35–2.71 Å
Te ×4; neighbours 4 O at 1.88–2.44 Å
W ×4; neighbours 6 O at 1.75–2.37 Å
O ×4; neighbours 2 W at 1.94–2.08 Å, 1 Th at 2.48 Å
O ×4; neighbours 2 Te at 1.91–2.44 Å, 2 Th at 2.55–2.71 Å
O ×4; neighbours 2 W at 1.75–2.37 Å
O ×4; neighbours 1 Te at 1.90 Å, 2 Th at 2.35–2.39 Å
O ×4; neighbours 1 Te at 1.88 Å, 2 Th at 2.42–2.45 Å
O ×4; neighbours 1 W at 1.76 Å
O ×4; neighbours 1 W at 1.90 Å, 2 Th at 2.44 Å
Volume 133.2 Å³ per formula unit, formation energy -585 kcal/mol

Sr2CuWO6
Space group I4/mmm (No. 139), 20 atoms in the conventional cell
Cell: a = 5.452 Å, c = 8.288 Å
Sr ×4; neighbours 12 O at 2.73–2.83 Å
Cu ×2; neighbours 6 O at 1.95–2.24 Å
W ×2; neighbours 6 O at 1.90 Å
O ×8; neighbours 1 W at 1.90 Å, 1 Cu at 1.95 Å, 4 Sr at 2.83 Å
O ×4; neighbours 1 W at 1.90 Å, 1 Cu at 2.24 Å, 4 Sr at 2.73 Å
Volume 123.2 Å³ per formula unit, formation energy -581 kcal/mol
Same arrangement of atoms: K2NaMnF6, Sr2MnSbO6, Ba2CeCrO6, Sr2MnNbO6

KBaMg6
Space group Pm (No. 6), 8 atoms in the conventional cell
Cell: a = 6.815 Å, b = 5.106 Å, c = 7.285 Å, β = 103.36 °
K ×1; neighbours 2 Ba at 3.40 Å, 11 Mg at 3.53–4.10 Å
Ba ×1; neighbours 2 K at 3.40 Å, 11 Mg at 3.56–4.21 Å, 2 Ba at 5.11 Å
Mg ×1; neighbours 8 Mg at 3.02–3.46 Å, 2 Ba at 3.56–3.78 Å, 1 K at 4.10 Å
Mg ×1; neighbours 8 Mg at 3.04–3.45 Å, 2 K at 3.53–3.80 Å, 1 Ba at 4.21 Å
Mg ×1; neighbours 6 Mg at 3.02–3.45 Å, 2 K at 3.61 Å, 2 Ba at 3.70 Å
Mg ×1; neighbours 6 Mg at 3.04–3.45 Å, 2 Ba at 3.65 Å, 2 K at 3.71 Å
Mg ×1; neighbours 8 Mg at 3.14–3.45 Å, 2 K at 3.79 Å, 2 Ba at 3.86 Å
Mg ×1; neighbours 8 Mg at 3.16–3.46 Å, 2 Ba at 3.76 Å, 2 K at 3.93 Å
Volume 246.6 Å³ per formula unit, formation energy 23 kcal/mol

BeSO4
Space group I-4 (No. 82), 12 atoms in the conventional cell
Cell: a = 4.450 Å, c = 6.883 Å
Be ×2; neighbours 4 O at 1.61 Å
S ×2; neighbours 4 O at 1.46 Å
O ×8; neighbours 1 S at 1.46 Å, 1 Be at 1.61 Å
Volume 68.2 Å³ per formula unit, formation energy -293 kcal/mol
Same arrangement of atoms: VBO4, GaPO4, BPO4

KLiNb4O12
Space group Cm (No. 8), 36 atoms in the conventional cell
Cell: a = 7.808 Å, b = 8.006 Å, c = 7.823 Å, β = 90.39 °
K ×2; neighbours 12 O at 2.63–3.19 Å
Li ×2; neighbours 5 O at 2.03–2.16 Å
Nb ×4; neighbours 6 O at 1.83–2.18 Å
Nb ×4; neighbours 6 O at 1.83–2.20 Å
O ×4; neighbours 2 Nb at 1.87–2.07 Å, 1 K at 2.69 Å
O ×4; neighbours 2 Nb at 1.83–2.16 Å, 1 Li at 2.08 Å, 1 K at 3.19 Å
O ×2; neighbours 2 Nb at 1.91 Å, 1 K at 2.73 Å
O ×2; neighbours 2 Nb at 2.17 Å, 1 K at 2.79 Å
O ×2; neighbours 1 Li at 2.03 Å, 2 Nb at 2.18 Å, 1 K at 2.63 Å
O ×2; neighbours 2 Nb at 1.89 Å, 1 K at 2.69 Å
O ×4; neighbours 2 Nb at 1.83–2.10 Å, 1 Li at 2.16 Å
O ×4; neighbours 2 Nb at 1.83–2.20 Å, 2 K at 2.70–2.90 Å
Volume 244.5 Å³ per formula unit, formation energy -1008 kcal/mol